# Crystal structure (calculated, from a machine-learned potential, ±3 kJ/mol per atom)

Li9Mn7O16
Space group P1 (No. 1), 32 atoms in the conventional cell
Cell: a = 5.207 Å, b = 5.948 Å, c = 10.160 Å, α = 103.33 °, β = 95.72 °, γ = 111.16 °
Li ×1; neighbours 6 O at 2.03–2.20 Å
Li ×1; neighbours 5 O at 2.02–2.13 Å
Li ×1; neighbours 6 O at 2.07–2.25 Å
Li ×1; neighbours 6 O at 2.04–2.18 Å
Li ×1; neighbours 5 O at 2.00–2.23 Å
Li ×1; neighbours 6 O at 2.02–2.21 Å
Li ×1; neighbours 6 O at 1.96–2.19 Å
Li ×1; neighbours 5 O at 1.98–2.13 Å
Li ×1; neighbours 6 O at 1.99–2.23 Å
Mn ×1; neighbours 6 O at 1.89–1.97 Å, 2 Mn at 2.78–2.81 Å
Mn ×1; neighbours 6 O at 1.86–2.25 Å
Mn ×1; neighbours 6 O at 1.88–2.25 Å
Mn ×1; neighbours 6 O at 1.89–2.24 Å, 1 Mn at 2.81 Å
Mn ×1; neighbours 6 O at 1.92–2.31 Å, 2 Mn at 2.78–2.81 Å
Mn ×1; neighbours 6 O at 1.88–2.01 Å, 2 Mn at 2.81 Å
Mn ×1; neighbours 6 O at 1.91–2.23 Å, 1 Mn at 2.81 Å
O ×1; neighbours 2 Mn at 1.88–1.93 Å, 4 Li at 2.05–2.23 Å
O ×1; neighbours 3 Mn at 1.94–2.01 Å, 2 Li at 2.07–2.20 Å
O ×1; neighbours 3 Mn at 1.90–2.22 Å, 3 Li at 2.02–2.25 Å
O ×1; neighbours 3 Mn at 1.89–2.25 Å, 3 Li at 2.11–2.13 Å
O ×1; neighbours 2 Mn at 1.88–1.97 Å, 4 Li at 2.04–2.23 Å
O ×1; neighbours 3 Mn at 1.90–2.25 Å, 3 Li at 2.08–2.21 Å
O ×1; neighbours 3 Mn at 1.91–2.21 Å, 3 Li at 2.07–2.18 Å
O ×1; neighbours 2 Mn at 1.86–2.13 Å, 4 Li at 1.96–2.07 Å
O ×1; neighbours 3 Mn at 1.92–2.22 Å, 3 Li at 2.13–2.18 Å
O ×1; neighbours 3 Mn at 1.92–2.24 Å, 3 Li at 2.04–2.11 Å
O ×1; neighbours 3 Mn at 1.89–2.31 Å, 3 Li at 2.07–2.14 Å
O ×1; neighbours 2 Mn at 1.90–1.92 Å, 4 Li at 2.00–2.18 Å
O ×1; neighbours 2 Mn at 1.88–1.92 Å, 3 Li at 2.02–2.06 Å
O ×1; neighbours 3 Mn at 1.92–2.23 Å, 3 Li at 2.07–2.15 Å
O ×1; neighbours 3 Mn at 1.92–2.23 Å, 3 Li at 2.07–2.19 Å
O ×1; neighbours 2 Mn at 1.90 Å, 3 Li at 2.02–2.04 Å
Volume 279.7 Å³ per formula unit, formation energy -6735 kJ/mol